Crystal structures (calculated, ±0.05 eV/atom)

### CdNd4Si3O13
Space group P6_3 (No. 173), 42 atoms in the conventional cell
Cell: a = 9.447 Å, c = 6.932 Å
Nd ×2; neighbours 9 O at 2.46–2.57 Å
Nd ×6; neighbours 8 O at 2.26–3.01 Å
Cd ×2; neighbours 6 O at 2.29–2.35 Å
Si ×6; neighbours 4 O at 1.62 Å
O ×6; neighbours 1 Si at 1.62 Å, 1 Cd at 2.35 Å, 2 Nd at 2.46–2.54 Å
O ×6; neighbours 1 Si at 1.63 Å, 3 Nd at 2.37–2.63 Å
O ×6; neighbours 1 Si at 1.63 Å, 3 Nd at 2.36–3.01 Å
O ×2; neighbours 3 Nd at 2.26 Å
O ×6; neighbours 1 Si at 1.62 Å, 1 Cd at 2.29 Å, 2 Nd at 2.46–2.66 Å
Volume 267.9 Å³ per formula unit, formation energy -3.428 eV/atom

### NdIr2Si2
Space group I4/mmm (No. 139), 10 atoms in the conventional cell
Cell: a = 4.178 Å, c = 9.913 Å
Nd ×2; neighbours 10 Ir at 3.23–3.66 Å, 8 Si at 3.24 Å, 4 Nd at 4.18 Å
Si ×4; neighbours 4 Ir at 2.40 Å, 4 Nd at 3.24 Å
Ir ×4; neighbours 4 Si at 2.40 Å, 1 Ir at 2.60 Å, 5 Nd at 3.23–3.66 Å
Volume 86.5 Å³ per formula unit, formation energy -0.856 eV/atom